# Crystal structures (calculated, machine-learned potential, ±0.05 eV per atom)

P4N3Cl11
Space group R3 (No. 146), 54 atoms in the conventional cell
Cell: a = 10.602 Å, c = 14.046 Å
P ×3 at 0.0000 0.0000 0.6249
P ×9 at 0.8116 0.6889 0.6074
N ×9 at 0.1611 0.1082 0.5883
Cl ×3 at 0.0000 0.0000 0.7679
Cl ×9 at 0.7689 0.2149 0.5033
Cl ×9 at 0.0607 0.3754 0.6207
Cl ×9 at 0.0994 0.8402 0.3917
Cl ×3 at 0.0000 0.0000 0.9994
Volume 455.7 Å³ per formula unit, formation energy -12.47 eV per formula unit

Li2Cu3F8
Space group P4_32_12 (No. 96), 52 atoms in the conventional cell
Cell: a = 8.099 Å, c = 8.982 Å
Li ×8 at 0.2685 0.9959 0.1315
Cu ×8 at 0.3555 0.1339 0.7751
Cu ×4 at 0.3919 0.6081 0.2500
F ×8 at 0.3709 0.3738 0.2574
F ×8 at 0.3482 0.1008 0.5064
F ×8 at 0.3559 0.6272 0.4968
F ×8 at 0.3772 0.9019 0.7600
Volume 147.3 Å³ per formula unit, formation energy -29.08 eV per formula unit

TmLuZn2
Space group Fm-3m (No. 225), 16 atoms in the conventional cell
Cell: a = 6.970 Å
Tm ×4 at 0.5000 0.5000 0.0000
Lu ×4 at 0.0000 0.5000 0.0000
Zn ×8 at 0.7500 0.2500 0.2500
Volume 84.6 Å³ per formula unit, formation energy -1.42 eV per formula unit